Relaxed crystal structures (computed, from a machine-learned potential, ±1.2 kcal/mol per atom)

Tm2CoSi2
Space group C2/m (No. 12), 20 atoms in the conventional cell
Cell: a = 10.223 Å, b = 4.087 Å, c = 9.776 Å, β = 118.88 °
Tm ×4; neighbours 7 Si at 2.82–3.24 Å, 4 Co at 2.90–3.03 Å, 7 Tm at 3.39–4.09 Å
Tm ×4; neighbours 6 Si at 2.82–3.04 Å, 2 Co at 3.19 Å, 9 Tm at 3.36–4.09 Å
Co ×4; neighbours 4 Si at 2.33–2.48 Å, 6 Tm at 2.90–3.19 Å, 2 Co at 3.04 Å
Si ×4; neighbours 3 Co at 2.33–2.37 Å, 1 Si at 2.62 Å, 6 Tm at 2.82–3.24 Å
Si ×4; neighbours 1 Co at 2.48 Å, 1 Si at 2.50 Å, 7 Tm at 2.82–3.04 Å
Volume 89.4 Å³ per formula unit, formation energy -95 kcal/mol

---

LiVPO4
Space group P2_1/c (No. 14), 28 atoms in the conventional cell
Cell: a = 4.809 Å, b = 9.724 Å, c = 8.509 Å, β = 123.99 °
Li ×4; neighbours 4 O at 1.87–2.14 Å
V ×4; neighbours 5 O at 2.06–2.27 Å
P ×4; neighbours 4 O at 1.52–1.59 Å
O ×4; neighbours 1 P at 1.53 Å, 1 Li at 1.88 Å, 1 V at 2.10 Å
O ×4; neighbours 1 P at 1.59 Å, 2 V at 2.14–2.27 Å, 1 Li at 2.14 Å
O ×4; neighbours 1 P at 1.52 Å, 1 Li at 1.89 Å, 1 V at 2.06 Å
O ×4; neighbours 1 P at 1.53 Å, 1 Li at 1.87 Å, 1 V at 2.09 Å
Volume 82.5 Å³ per formula unit, formation energy -397 kcal/mol

---

Sr2MnN2
Space group P2_1 (No. 4), 80 atoms in the conventional cell
Cell: a = 8.736 Å, b = 16.313 Å, c = 11.465 Å, β = 101.52 °
Sr ×2; neighbours 4 N at 2.46–2.79 Å
Sr ×2; neighbours 6 N at 2.58–3.01 Å
Sr ×2; neighbours 5 N at 2.55–3.16 Å
Sr ×2; neighbours 4 N at 2.44–2.98 Å
Sr ×2; neighbours 5 N at 2.61–3.29 Å
Sr ×2; neighbours 7 N at 2.63–3.21 Å
Sr ×2; neighbours 3 N at 2.50–2.59 Å
Sr ×2; neighbours 3 N at 2.51–2.56 Å
Sr ×2; neighbours 3 N at 2.47–2.73 Å
Sr ×2; neighbours 4 N at 2.56–2.94 Å
Sr ×2; neighbours 4 N at 2.54–3.13 Å
Sr ×2; neighbours 4 N at 2.50–2.64 Å
Sr ×2; neighbours 5 N at 2.48–2.91 Å
Sr ×2; neighbours 5 N at 2.40–2.93 Å
Sr ×2; neighbours 4 N at 2.61–2.72 Å
Sr ×2; neighbours 4 N at 2.53–2.80 Å
Mn ×2; neighbours 4 N at 1.72–1.90 Å, 1 Mn at 2.42 Å
Mn ×2; neighbours 4 N at 1.74–1.90 Å, 1 Mn at 2.66 Å
Mn ×2; neighbours 4 N at 1.77–1.92 Å, 1 Mn at 2.64 Å
Mn ×2; neighbours 3 N at 1.73–1.81 Å
Mn ×2; neighbours 2 N at 2.03–2.05 Å, 1 Mn at 2.64 Å
Mn ×2; neighbours 2 N at 2.02 Å, 1 Mn at 2.66 Å
Mn ×2; neighbours 1 N at 1.88 Å, 1 Mn at 2.71 Å
Mn ×2; neighbours 2 N at 1.95 Å, 2 Mn at 2.42–2.71 Å
N ×2; neighbours 1 Mn at 1.88 Å, 5 Sr at 2.61–2.90 Å
N ×2; neighbours 1 Mn at 1.72 Å, 4 Sr at 2.50–3.13 Å
N ×2; neighbours 2 Mn at 1.82–2.04 Å, 4 Sr at 2.53–3.21 Å
N ×2; neighbours 2 Mn at 1.84–2.03 Å, 3 Sr at 2.55–2.68 Å
N ×2; neighbours 1 Mn at 1.84 Å, 5 Sr at 2.44–2.77 Å
N ×2; neighbours 1 Mn at 1.79 Å, 4 Sr at 2.46–2.60 Å
N ×2; neighbours 1 Mn at 1.74 Å, 6 Sr at 2.63–3.29 Å
N ×2; neighbours 1 Mn at 1.77 Å, 5 Sr at 2.62–3.16 Å
N ×2; neighbours 2 Mn at 1.92–2.05 Å, 4 Sr at 2.59–2.78 Å
N ×2; neighbours 2 Mn at 1.90–2.02 Å, 4 Sr at 2.50–2.85 Å
N ×2; neighbours 2 Mn at 1.87–1.96 Å, 4 Sr at 2.56–2.98 Å
N ×2; neighbours 2 Mn at 1.90–1.95 Å, 4 Sr at 2.62–2.88 Å
N ×2; neighbours 1 Mn at 1.77 Å, 5 Sr at 2.54–2.69 Å
N ×2; neighbours 1 Mn at 1.79 Å, 4 Sr at 2.46–2.80 Å
N ×2; neighbours 1 Mn at 1.81 Å, 5 Sr at 2.55–3.12 Å
N ×2; neighbours 1 Mn at 1.73 Å, 4 Sr at 2.40–3.01 Å
Volume 100.1 Å³ per formula unit, formation energy -57 kcal/mol

---

Li3Mn2O4
Space group P1 (No. 1), 18 atoms in the conventional cell
Cell: a = 5.646 Å, b = 5.681 Å, c = 6.643 Å, α = 114.68 °, β = 114.35 °, γ = 91.42 °
Li ×1; neighbours 4 O at 1.90–2.06 Å
Li ×1; neighbours 5 O at 1.99–2.32 Å
Li ×1; neighbours 5 O at 1.88–2.37 Å
Li ×1; neighbours 4 O at 1.86–2.03 Å
Li ×1; neighbours 5 O at 1.97–2.11 Å
Li ×1; neighbours 5 O at 2.00–2.15 Å
Mn ×1; neighbours 5 O at 2.06–2.14 Å, 1 Mn at 2.82 Å
Mn ×1; neighbours 5 O at 1.88–2.32 Å, 1 Mn at 2.82 Å
Mn ×1; neighbours 4 O at 1.90–1.94 Å
Mn ×1; neighbours 5 O at 2.11–2.17 Å
O ×1; neighbours 4 Li at 1.86–2.09 Å, 2 Mn at 1.90–2.12 Å
O ×1; neighbours 3 Mn at 1.94–2.32 Å, 3 Li at 2.02–2.06 Å
O ×1; neighbours 2 Mn at 1.94–2.14 Å, 4 Li at 2.00–2.23 Å
O ×1; neighbours 4 Li at 1.90–2.32 Å, 2 Mn at 1.92–2.06 Å
O ×1; neighbours 3 Li at 1.88–2.01 Å, 2 Mn at 1.88–2.06 Å
O ×1; neighbours 3 Mn at 1.93–2.16 Å, 3 Li at 1.97–2.11 Å
O ×1; neighbours 3 Mn at 1.93–2.11 Å, 3 Li at 1.94–2.37 Å
O ×1; neighbours 2 Mn at 1.91–2.17 Å, 4 Li at 1.92–2.12 Å
Volume 85.7 Å³ per formula unit, formation energy -423 kcal/mol

---

NaBi3V2O10
Space group P1 (No. 1), 16 atoms in the conventional cell
Cell: a = 5.431 Å, b = 7.139 Å, c = 7.142 Å, α = 66.75 °, β = 84.31 °, γ = 68.05 °
Na ×1; neighbours 7 O at 2.33–2.78 Å
V ×1; neighbours 4 O at 1.67–1.75 Å
V ×1; neighbours 4 O at 1.66–1.75 Å
Bi ×1; neighbours 6 O at 2.20–2.62 Å
Bi ×1; neighbours 6 O at 2.17–2.92 Å
Bi ×1; neighbours 5 O at 2.12–2.47 Å
O ×1; neighbours 1 V at 1.75 Å, 2 Bi at 2.37–2.40 Å
O ×1; neighbours 1 V at 1.73 Å, 1 Bi at 2.32 Å, 1 Na at 2.42 Å
O ×1; neighbours 1 V at 1.66 Å, 1 Bi at 2.62 Å, 1 Na at 2.78 Å
O ×1; neighbours 3 Bi at 2.12–2.31 Å, 1 Na at 2.49 Å
O ×1; neighbours 1 V at 1.67 Å, 1 Na at 2.56 Å, 1 Bi at 2.92 Å
O ×1; neighbours 1 V at 1.75 Å, 2 Bi at 2.32–2.47 Å
O ×1; neighbours 1 V at 1.75 Å, 2 Bi at 2.35–2.49 Å
O ×1; neighbours 1 V at 1.71 Å, 1 Bi at 2.26 Å, 1 Na at 2.70 Å
O ×1; neighbours 1 V at 1.73 Å, 1 Bi at 2.27 Å, 1 Na at 2.33 Å
O ×1; neighbours 3 Bi at 2.17–2.24 Å, 1 Na at 2.36 Å
Volume 235.6 Å³ per formula unit, formation energy -688 kcal/mol

---

Ba2LaI7
Space group P2_1/c (No. 14), 40 atoms in the conventional cell
Cell: a = 7.793 Å, b = 17.709 Å, c = 11.954 Å, β = 90.86 °
Ba ×4; neighbours 9 I at 3.48–3.80 Å
Ba ×4; neighbours 9 I at 3.50–3.76 Å
La ×4; neighbours 7 I at 3.16–3.27 Å
I ×4; neighbours 1 La at 3.18 Å, 2 Ba at 3.67–3.70 Å
I ×4; neighbours 1 La at 3.21 Å, 3 Ba at 3.64–3.76 Å
I ×4; neighbours 1 La at 3.27 Å, 3 Ba at 3.59–3.65 Å
I ×4; neighbours 1 La at 3.25 Å, 2 Ba at 3.48–3.50 Å
I ×4; neighbours 1 La at 3.23 Å, 3 Ba at 3.53–3.65 Å
I ×4; neighbours 1 La at 3.21 Å, 3 Ba at 3.59–3.80 Å
I ×4; neighbours 1 La at 3.16 Å, 2 Ba at 3.57–3.70 Å
Volume 412.4 Å³ per formula unit, formation energy -445 kcal/mol

---

Relaxed crystal structure (±0.03 eV per atom)

### Rb2AuAsI6
Space group Fm-3m (No. 225), 40 atoms in the conventional cell
Cell: a = 11.431 Å
Rb ×8 at 0.2500 0.2500 0.7500; neighbours 12 I at 4.04 Å
As ×4 at 0.0000 0.0000 0.0000; neighbours 6 I at 2.84 Å
Au ×4 at 0.5000 0.0000 0.0000; neighbours 6 I at 2.87 Å
I ×24 at 0.2485 0.0000 0.0000; neighbours 1 As at 2.84 Å, 1 Au at 2.87 Å, 4 Rb at 4.04 Å
Volume 373.4 Å³ per formula unit, formation energy -6.99 eV per formula unit